# Relaxed crystal structures (calculated, from a machine-learned potential, ±0.05 eV per atom)

ScGa3
Space group Pm-3m (No. 221), 4 atoms in the conventional cell
Cell: a = 4.071 Å
Sc ×1 at 0.5000 0.5000 0.5000
Ga ×3 at 0.0000 0.0000 0.5000
Volume 67.5 Å³ per formula unit, formation energy -2.13 eV per formula unit

Sc3Ga5
Space group Pnma (No. 62), 32 atoms in the conventional cell
Cell: a = 10.910 Å, b = 9.245 Å, c = 5.701 Å
Sc ×4 at 0.5634 0.7500 0.3484
Sc ×8 at 0.8556 0.5057 0.3909
Ga ×8 at 0.5958 0.0476 0.3772
Ga ×4 at 0.7491 0.7500 0.6561
Ga ×4 at 0.5059 0.7500 0.8796
Ga ×4 at 0.7920 0.7500 0.1249
Volume 143.8 Å³ per formula unit, formation energy -5.11 eV per formula unit